Relaxed crystal structure (calculated, ±5 kJ/mol per atom)

### Rb6Nb6H14O27
Space group P1 (No. 1), 106 atoms in the conventional cell
Cell: a = 9.694 Å, b = 10.424 Å, c = 17.036 Å, α = 72.50 °, β = 88.99 °, γ = 63.42 °
Rb: neighbours 7 to 9 O at 2.75–3.69 Å
Nb: neighbours 6 O at 1.76–2.47 Å
H: neighbours 1 O at 0.97–0.99 Å
O: neighbours 0 to 6 Nb at 1.76–2.47 Å, 0 to 4 Rb at 2.75–3.69 Å, 0 to 2 H at 0.97–0.99 Å
Volume 727.2 Å³ per formula unit, formation energy -9663 kJ/mol